Crystal structures (computed, from a machine-learned potential, ±5 kJ/mol per atom)

### Mg14VCr
Space group Amm2 (No. 38), 32 atoms in the conventional cell
Cell: a = 10.070 Å, b = 6.223 Å, c = 10.904 Å
Mg ×2 at 0.0000 0.5000 0.6661; neighbours 12 Mg at 3.11–3.18 Å
Mg ×2 at 0.0000 0.0000 0.6660; neighbours 12 Mg at 3.11–3.19 Å
Mg ×4 at 0.5000 0.7510 0.4165; neighbours 8 Mg at 3.03–3.12 Å, 2 V at 3.10–3.17 Å, 2 Cr at 3.13–3.15 Å
Mg ×4 at 0.0000 0.7499 0.4176; neighbours 12 Mg at 3.11–3.21 Å
Mg ×8 at 0.2620 0.7487 0.5857; neighbours 1 V at 3.00 Å, 1 Cr at 3.00 Å, 10 Mg at 3.03–3.21 Å
Mg ×4 at 0.2545 0.0000 0.3296; neighbours 1 V at 3.02 Å, 11 Mg at 3.07–3.20 Å
Mg ×4 at 0.2551 0.5000 0.3297; neighbours 1 Cr at 3.03 Å, 11 Mg at 3.07–3.19 Å
V ×2 at 0.5000 0.5000 0.6698; neighbours 10 Mg at 3.00–3.17 Å, 2 Cr at 3.11 Å
Cr ×2 at 0.5000 0.0000 0.6680; neighbours 10 Mg at 3.00–3.15 Å, 2 V at 3.11 Å
Volume 341.7 Å³ per formula unit, formation energy 213 kJ/mol

### Mg14VCr
Space group P-6m2 (No. 187), 16 atoms in the conventional cell
Cell: a = 6.279 Å, c = 10.047 Å
Mg ×3 at 0.0021 0.5010 0.0000; neighbours 10 Mg at 3.10–3.16 Å, 2 V at 3.14 Å
Mg ×3 at 0.0010 0.5005 0.5000; neighbours 10 Mg at 3.10–3.15 Å, 2 Cr at 3.14 Å
Mg ×6 at 0.1610 0.8390 0.2490; neighbours 10 Mg at 3.03–3.25 Å, 1 V at 3.05 Å, 1 Cr at 3.07 Å
Mg ×2 at 0.6667 0.3333 0.2495; neighbours 12 Mg at 3.10–3.14 Å
V ×1 at 0.0000 0.0000 0.0000; neighbours 12 Mg at 3.05–3.14 Å
Cr ×1 at 0.0000 0.0000 0.5000; neighbours 12 Mg at 3.07–3.14 Å
Volume 343.0 Å³ per formula unit, formation energy 217 kJ/mol

### Mg6CrW
Space group Amm2 (No. 38), 16 atoms in the conventional cell
Cell: a = 4.883 Å, b = 5.867 Å, c = 10.749 Å
Mg ×4 at 0.5000 0.2504 0.4224; neighbours 8 Mg at 2.93–3.06 Å, 2 Cr at 3.03–3.10 Å, 2 W at 3.04–3.08 Å
Mg ×4 at 0.0000 0.7421 0.0856; neighbours 8 Mg at 2.84–3.22 Å, 2 W at 2.98 Å, 2 Cr at 3.01 Å
Mg ×2 at 0.0000 0.0000 0.3197; neighbours 2 Cr at 2.93 Å, 10 Mg at 2.93–3.19 Å
Mg ×2 at 0.0000 0.5000 0.3208; neighbours 10 Mg at 2.90–3.22 Å, 2 W at 2.90 Å
Cr ×2 at 0.5000 0.0000 0.1687; neighbours 10 Mg at 2.93–3.10 Å, 2 W at 2.93 Å
W ×2 at 0.5000 0.5000 0.1745; neighbours 10 Mg at 2.90–3.08 Å, 2 Cr at 2.93 Å
Volume 154.0 Å³ per formula unit, formation energy 323 kJ/mol

### Mg14CrW
Space group P-6m2 (No. 187), 16 atoms in the conventional cell
Cell: a = 6.224 Å, c = 9.966 Å
Mg ×3 at 0.6694 0.8347 0.0000; neighbours 10 Mg at 3.07–3.14 Å, 2 Cr at 3.11 Å
Mg ×3 at 0.6669 0.8335 0.5000; neighbours 10 Mg at 3.05–3.11 Å, 2 W at 3.11 Å
Mg ×6 at 0.8258 0.1742 0.2562; neighbours 10 Mg at 2.97–3.25 Å, 1 W at 2.97 Å, 1 Cr at 3.08 Å
Mg ×2 at 0.3333 0.6667 0.2484; neighbours 12 Mg at 3.07–3.11 Å
Cr ×1 at 0.6667 0.3333 0.0000; neighbours 12 Mg at 3.08–3.11 Å
W ×1 at 0.6667 0.3333 0.5000; neighbours 12 Mg at 2.97–3.11 Å
Volume 334.3 Å³ per formula unit, formation energy 334 kJ/mol